## Crystal structure (computed, ±5 kJ/mol per atom)

CoRu3HC13O13
Space group P2_1/c (No. 14), 124 atoms in the conventional cell
Cell: a = 8.321 Å, b = 14.758 Å, c = 15.547 Å, β = 106.03 °
Co ×4 at 0.0991 0.9076 0.1716; neighbours 4 C at 1.77–1.87 Å, 3 Ru at 2.62–2.70 Å
H ×4 at 0.2365 0.9350 0.3670; neighbours 2 Ru at 1.78 Å
Ru ×4 at 0.4232 0.9263 0.1943; neighbours 4 C at 1.92–2.17 Å, 1 Co at 2.64 Å, 2 Ru at 2.83–2.88 Å
Ru ×4 at 0.2559 0.0282 0.2972; neighbours 1 H at 1.78 Å, 4 C at 1.91–2.22 Å, 1 Co at 2.70 Å, 2 Ru at 2.83–2.93 Å
Ru ×4 at 0.2825 0.8313 0.3184; neighbours 1 H at 1.79 Å, 4 C at 1.91–2.15 Å, 1 Co at 2.62 Å, 2 Ru at 2.88–2.93 Å
C ×4 at 0.4898 0.8235 0.1370; neighbours 1 O at 1.14 Å, 1 Ru at 1.92 Å
C ×4 at 0.4924 0.0175 0.1238; neighbours 1 O at 1.14 Å, 1 Ru at 1.92 Å
C ×4 at 0.6355 0.9370 0.2818; neighbours 1 O at 1.14 Å, 1 Ru at 1.92 Å
C ×4 at 0.2851 0.1252 0.2217; neighbours 1 O at 1.14 Å, 1 Ru at 1.91 Å
C ×4 at 0.4654 0.0502 0.3836; neighbours 1 O at 1.14 Å, 1 Ru at 1.91 Å
C ×4 at 0.1252 0.0923 0.3642; neighbours 1 O at 1.14 Å, 1 Ru at 1.95 Å
C ×4 at 0.1933 0.7787 0.4105; neighbours 1 O at 1.14 Å, 1 Ru at 1.95 Å
C ×4 at 0.3153 0.7227 0.2586; neighbours 1 O at 1.14 Å, 1 Ru at 1.91 Å
C ×4 at 0.5048 0.8316 0.3990; neighbours 1 O at 1.14 Å, 1 Ru at 1.93 Å
C ×4 at 0.2015 0.9359 0.0819; neighbours 1 O at 1.16 Å, 1 Co at 1.87 Å, 1 Ru at 2.17 Å
C ×4 at 0.0243 0.8246 0.2424; neighbours 1 O at 1.17 Å, 1 Co at 1.86 Å, 1 Ru at 2.15 Å
C ×4 at 0.0055 0.0117 0.2009; neighbours 1 O at 1.16 Å, 1 Co at 1.84 Å, 1 Ru at 2.22 Å
C ×4 at 0.9257 0.8723 0.0837; neighbours 1 O at 1.14 Å, 1 Co at 1.77 Å
O ×4 at 0.5301 0.7628 0.1024; neighbours 1 C at 1.14 Å
O ×4 at 0.5290 0.0711 0.0800; neighbours 1 C at 1.14 Å
O ×4 at 0.7666 0.9452 0.3291; neighbours 1 C at 1.14 Å
O ×4 at 0.3045 0.1827 0.1765; neighbours 1 C at 1.14 Å
O ×4 at 0.5870 0.0636 0.4378; neighbours 1 C at 1.14 Å
O ×4 at 0.0472 0.1327 0.4003; neighbours 1 C at 1.14 Å
O ×4 at 0.1401 0.7479 0.4638; neighbours 1 C at 1.14 Å
O ×4 at 0.3300 0.6583 0.2209; neighbours 1 C at 1.14 Å
O ×4 at 0.6318 0.8305 0.4507; neighbours 1 C at 1.14 Å
O ×4 at 0.1745 0.9517 0.0061; neighbours 1 C at 1.16 Å
O ×4 at 0.9049 0.7857 0.2466; neighbours 1 C at 1.17 Å
O ×4 at 0.8841 0.0552 0.1855; neighbours 1 C at 1.16 Å
O ×4 at 0.8136 0.8484 0.0281; neighbours 1 C at 1.14 Å
Volume 458.7 Å³ per formula unit, formation energy -2067 kJ/mol